## Relaxed crystal structure (computed, machine-learned potential, ±0.05 eV/atom)

Nb7B6C3
Space group Cmmm (No. 65), 32 atoms in the conventional cell
Cell: a = 3.121 Å, b = 33.143 Å, c = 3.230 Å
Nb ×4 at 0.5000 0.7907 0.5000; neighbours 12 B at 2.42–2.48 Å, 8 Nb at 3.05–3.23 Å
Nb ×4 at 0.5000 0.9330 0.0000; neighbours 5 C at 2.22–2.25 Å, 1 B at 2.84 Å, 12 Nb at 3.08–3.23 Å
Nb ×4 at 0.0000 0.8696 0.5000; neighbours 1 C at 2.13 Å, 6 B at 2.35–2.36 Å, 10 Nb at 3.05–3.23 Å
Nb ×2 at 0.0000 0.0000 0.5000; neighbours 6 C at 2.19–2.25 Å, 12 Nb at 3.12–3.23 Å
B ×4 at 0.5000 0.8474 0.0000; neighbours 2 B at 1.84 Å, 7 Nb at 2.36–2.84 Å
B ×4 at 0.5000 0.7365 0.0000; neighbours 3 B at 1.80–1.82 Å, 6 Nb at 2.42 Å
B ×4 at 0.0000 0.8183 0.0000; neighbours 3 B at 1.82–1.84 Å, 6 Nb at 2.35–2.42 Å
C ×4 at 0.0000 0.9340 0.5000; neighbours 6 Nb at 2.13–2.25 Å
C ×2 at 0.5000 0.0000 0.0000; neighbours 6 Nb at 2.22–2.25 Å
Volume 167.0 Å³ per formula unit, formation energy -0.767 eV/atom